Crystal structures (computed, ±5 kJ/mol per atom)

CrN2
Space group P1 (No. 1), 42 atoms in the conventional cell
Cell: a = 5.256 Å, b = 10.321 Å, c = 10.860 Å, α = 95.66 °, β = 91.36 °, γ = 101.33 °
Cr ×1 at 0.9334 0.0295 0.1141; neighbours 4 N at 1.62–1.90 Å, 1 Cr at 2.58 Å
Cr ×1 at 0.8255 0.7862 0.7347; neighbours 5 N at 1.79–2.05 Å, 1 Cr at 2.41 Å
Cr ×1 at 0.2875 0.3458 0.0682; neighbours 5 N at 1.64–2.24 Å
Cr ×1 at 0.0603 0.7718 0.9251; neighbours 4 N at 1.70–1.84 Å, 1 Cr at 2.41 Å
Cr ×1 at 0.4522 0.9361 0.6992; neighbours 5 N at 1.61–2.04 Å
Cr ×1 at 0.3375 0.9565 0.2020; neighbours 5 N at 1.56–2.14 Å, 1 Cr at 2.58 Å
Cr ×1 at 0.4199 0.5642 0.8558; neighbours 4 N at 1.61–1.89 Å
Cr ×1 at 0.8651 0.4432 0.2471; neighbours 4 N at 1.62–1.85 Å, 1 Cr at 2.55 Å
Cr ×1 at 0.2335 0.6261 0.6019; neighbours 4 N at 1.71–1.81 Å
Cr ×1 at 0.4786 0.2522 0.2575; neighbours 5 N at 1.58–2.01 Å, 1 Cr at 2.55 Å
Cr ×1 at 0.3126 0.3723 0.5569; neighbours 5 N at 1.61–2.13 Å, 1 Cr at 2.59 Å
Cr ×1 at 0.6736 0.6570 0.4698; neighbours 5 N at 1.64–2.32 Å
Cr ×1 at 0.2991 0.1279 0.5959; neighbours 5 N at 1.61–2.09 Å, 1 Cr at 2.59 Å
Cr ×1 at 0.7324 0.9794 0.4055; neighbours 5 N at 1.60–2.04 Å
N ×1 at 0.2007 0.1846 0.1237; neighbours 3 Cr at 1.80–2.01 Å
N ×1 at 0.1579 0.8479 0.7846; neighbours 3 Cr at 1.79–1.94 Å
N ×1 at 0.0934 0.8982 0.0416; neighbours 3 Cr at 1.70–2.10 Å
N ×1 at 0.9643 0.2766 0.9242; neighbours 1 N at 1.10 Å, 1 Cr at 2.24 Å
N ×1 at 0.6261 0.0231 0.0883; neighbours 2 Cr at 1.62–2.04 Å
N ×1 at 0.9644 0.9869 0.2580; neighbours 3 Cr at 1.68–2.14 Å
N ×1 at 0.8109 0.2543 0.8506; neighbours 1 N at 1.10 Å
N ×1 at 0.7222 0.9637 0.7792; neighbours 2 Cr at 1.61–2.03 Å
N ×1 at 0.4851 0.7638 0.6311; neighbours 4 Cr at 1.74–2.32 Å
N ×1 at 0.5156 0.0786 0.3122; neighbours 3 Cr at 1.76–2.00 Å
N ×1 at 0.7351 0.6896 0.8601; neighbours 3 Cr at 1.79–1.89 Å
N ×1 at 0.2217 0.6458 0.9466; neighbours 2 Cr at 1.72 Å
N ×1 at 0.5914 0.4034 0.1555; neighbours 3 Cr at 1.69–2.01 Å
N ×1 at 0.1280 0.4508 0.1390; neighbours 2 Cr at 1.64–1.83 Å
N ×1 at 0.2608 0.0886 0.7346; neighbours 2 Cr at 1.61–2.04 Å
N ×1 at 0.3734 0.8204 0.2431; neighbours 1 Cr at 1.56 Å
N ×1 at 0.9831 0.0356 0.4960; neighbours 2 Cr at 1.60–1.98 Å
N ×1 at 0.4900 0.0159 0.5429; neighbours 3 Cr at 1.74–2.04 Å
N ×1 at 0.0554 0.2616 0.5711; neighbours 2 Cr at 1.61–2.09 Å
N ×1 at 0.3490 0.3036 0.3779; neighbours 2 Cr at 1.58–2.03 Å
N ×1 at 0.9146 0.6674 0.6021; neighbours 3 Cr at 1.81–1.93 Å
N ×1 at 0.3294 0.5490 0.4696; neighbours 3 Cr at 1.71–2.13 Å
N ×1 at 0.4390 0.4356 0.9253; neighbours 2 Cr at 1.61–1.99 Å
N ×1 at 0.8161 0.5823 0.3594; neighbours 2 Cr at 1.64–1.85 Å
N ×1 at 0.2712 0.5049 0.7016; neighbours 3 Cr at 1.77–2.02 Å
N ×1 at 0.8438 0.3117 0.3198; neighbours 2 Cr at 1.62–1.98 Å
N ×1 at 0.5412 0.2963 0.6039; neighbours 2 Cr at 1.65–1.94 Å
N ×1 at 0.7048 0.8112 0.4242; neighbours 2 Cr at 1.69–1.75 Å
Volume 41.0 Å³ per formula unit, formation energy 114 kJ/mol

MgNi5N4
Space group Pmmn (No. 59), 20 atoms in the conventional cell, origin choice 2
Cell: a = 6.029 Å, b = 7.572 Å, c = 4.377 Å
Mg ×2 at 0.2500 0.2500 0.3340; neighbours 4 N at 2.03–2.15 Å
Ni ×8 at 0.5346 0.0791 0.7410; neighbours 3 N at 1.83–1.98 Å
Ni ×2 at 0.7500 0.2500 0.3178; neighbours 4 N at 1.92–1.96 Å
N ×4 at 0.9930 0.2500 0.0330; neighbours 3 Ni at 1.83–1.92 Å, 1 Mg at 2.03 Å
N ×4 at 0.7500 0.0008 0.4361; neighbours 5 Ni at 1.95–1.98 Å, 1 Mg at 2.15 Å
Volume 99.9 Å³ per formula unit, formation energy 202 kJ/mol

---

Crystal structures (±0.05 eV per atom)

Fe4O5F3
Space group Pc (No. 7), 24 atoms in the conventional cell
Cell: a = 5.485 Å, b = 4.564 Å, c = 10.039 Å, β = 95.21 °
Fe ×2 at 0.2458 0.7305 0.2648; neighbours 4 O at 1.92–2.01 Å, 2 F at 2.05 Å
Fe ×2 at 0.7586 0.8025 0.7434; neighbours 4 O at 1.90–2.02 Å, 2 F at 2.07–2.13 Å
Fe ×2 at 0.4933 0.7726 0.9874; neighbours 3 O at 1.87–1.96 Å, 3 F at 1.95–2.10 Å
Fe ×2 at 0.9998 0.7403 0.5042; neighbours 4 O at 1.82–1.88 Å, 2 F at 2.03–2.05 Å
O ×2 at 0.4757 0.0432 0.3206; neighbours 3 Fe at 1.87–1.95 Å
O ×2 at 0.7434 0.0431 0.0672; neighbours 3 Fe at 1.88–1.96 Å
O ×2 at 0.9821 0.0648 0.8400; neighbours 3 Fe at 1.87–1.93 Å
O ×2 at 0.2570 0.5400 0.4360; neighbours 3 Fe at 1.86–1.96 Å
O ×2 at 0.0221 0.5617 0.6665; neighbours 3 Fe at 1.82–2.02 Å
F ×2 at 0.2381 0.0522 0.5846; neighbours 3 Fe at 1.95–2.06 Å
F ×2 at 0.7560 0.5464 0.9135; neighbours 3 Fe at 1.97–2.07 Å
F ×2 at 0.5280 0.5499 0.1717; neighbours 3 Fe at 2.05–2.13 Å
Volume 125.1 Å³ per formula unit, formation energy -22.30 eV per formula unit

PbInCl3
Space group R3m (No. 160), 15 atoms in the conventional cell
Cell: a = 7.942 Å, c = 9.706 Å
In ×3 at 0.3333 0.6667 0.7509; neighbours 3 Cl at 2.96 Å
Pb ×3 at 0.3333 0.6667 0.1675; neighbours 6 Cl at 2.83 Å
Cl ×9 at 0.4843 0.9685 0.9689; neighbours 2 Pb at 2.83 Å, 1 In at 2.96 Å
Volume 176.7 Å³ per formula unit, formation energy -5.20 eV per formula unit
Same arrangement of atoms: AlSbO3, CoSbO3

Eu2Pt7ZnP3
Space group I-4m2 (No. 119), 26 atoms in the conventional cell
Cell: a = 4.049 Å, c = 26.600 Å
Eu ×4 at 0.5000 0.0000 0.4144; neighbours 6 P at 3.05–3.10 Å, 9 Pt at 3.09–3.40 Å, 4 Eu at 4.05 Å
Zn ×2 at 0.5000 0.0000 0.2500; neighbours 12 Pt at 2.77–2.86 Å
P ×4 at 0.5000 0.0000 0.6300; neighbours 5 Pt at 2.33–2.41 Å, 4 Eu at 3.10 Å
P ×2 at 0.5000 0.5000 0.5000; neighbours 4 Pt at 2.32 Å, 4 Eu at 3.05 Å
Pt ×4 at 0.5000 0.5000 0.6789; neighbours 2 P at 2.41 Å, 6 Pt at 2.77–2.86 Å, 2 Zn at 2.77 Å, 2 Eu at 3.20 Å
Pt ×4 at 0.0000 0.0000 0.6780; neighbours 2 P at 2.39 Å, 6 Pt at 2.79–2.86 Å, 2 Zn at 2.79 Å, 2 Eu at 3.18 Å
Pt ×4 at 0.5000 0.0000 0.5423; neighbours 3 P at 2.32–2.33 Å, 5 Eu at 3.09–3.40 Å
Pt ×2 at 0.5000 0.0000 0.7500; neighbours 8 Pt at 2.77–2.79 Å, 4 Zn at 2.86 Å
Volume 218.1 Å³ per formula unit, formation energy -10.94 eV per formula unit
Same arrangement of atoms: Eu2MnPt7P3